# Relaxed crystal structures (computed, machine-learned potential, ±1.2 kcal/mol per atom)

GdFeNi4
Space group P-6m2 (No. 187), 6 atoms in the conventional cell
Cell: a = 4.958 Å, c = 3.918 Å
Gd ×1 at 0.3333 0.6667 0.0000
Fe ×1 at 0.6667 0.3333 0.0000
Ni ×1 at 0.0000 0.0000 0.0000
Ni ×3 at 0.3316 0.1658 0.5000
Volume 83.4 Å³ per formula unit, formation energy -31 kcal/mol
Same arrangement of atoms: DyCu4Al, NdCu4Al, SmFeNi4, NdCo4Al

PbPrO3
Space group R3m (No. 160), 15 atoms in the conventional cell
Cell: a = 6.187 Å, c = 7.664 Å
Pr ×3 at 0.6667 0.3333 0.8223
Pb ×3 at 0.6667 0.3333 0.2485
O ×9 at 0.8480 0.1520 0.6983
Volume 84.7 Å³ per formula unit, formation energy -262 kcal/mol
Same arrangement of atoms: ScBiO3, InBiO3

BaI2O6
Space group C2/c (No. 15), 36 atoms in the conventional cell
Cell: a = 12.442 Å, b = 7.892 Å, c = 8.477 Å, β = 128.57 °
Ba ×4 at 0.5000 0.8663 0.7500
I ×8 at 0.6824 0.5294 0.1911
O ×8 at 0.0820 0.8383 0.0768
O ×8 at 0.8537 0.4411 0.3476
O ×8 at 0.6840 0.3998 0.4901
Volume 162.7 Å³ per formula unit, formation energy -249 kcal/mol

Ca9LaMn10O30
Space group P1 (No. 1), 100 atoms in the conventional cell
Cell: a = 7.471 Å, b = 9.135 Å, c = 16.703 Å, α = 89.95 °, β = 89.74 °, γ = 65.99 °
Ca: neighbours 10 to 12 O at 2.30–3.15 Å
La: neighbours 12 O at 2.37–3.07 Å
Mn: neighbours 6 O at 1.87–1.94 Å
O: neighbours 2 Mn at 1.87–1.94 Å, 0 to 1 La at 2.37–3.07 Å, 2 to 4 Ca at 2.30–3.15 Å
Volume 520.7 Å³ per formula unit, formation energy -2994 kcal/mol

* * *

# Relaxed crystal structures (±5 kJ/mol per atom)

BaPtAs2
Space group Cmcm (No. 63), 16 atoms in the conventional cell
Cell: a = 4.631 Å, b = 17.094 Å, c = 4.598 Å
Ba ×4 at 0.0000 0.6055 0.2500
As ×4 at 0.0000 0.9620 0.2500
As ×4 at 0.0000 0.7506 0.7500
Pt ×4 at 0.5000 0.6867 0.7500
Volume 91.0 Å³ per formula unit, formation energy -354 kJ/mol

TaRh2Zn
Space group Fm-3m (No. 225), 16 atoms in the conventional cell
Cell: a = 6.138 Å
Ta ×4 at 0.5000 0.5000 0.5000
Zn ×4 at 0.5000 0.5000 0.0000
Rh ×8 at 0.7500 0.7500 0.2500
Volume 57.8 Å³ per formula unit, formation energy -233 kJ/mol

Mg14MoAl
Space group P-6m2 (No. 187), 16 atoms in the conventional cell
Cell: a = 6.225 Å, c = 9.990 Å
Mg ×3 at 0.6675 0.8337 0.0000
Mg ×3 at 0.6674 0.8337 0.5000
Mg ×6 at 0.8260 0.1740 0.2553
Mg ×2 at 0.3333 0.6667 0.2493
Al ×1 at 0.6667 0.3333 0.0000
Mo ×1 at 0.6667 0.3333 0.5000
Volume 335.2 Å³ per formula unit, formation energy 159 kJ/mol

K2LiAlF6
Space group R-3m (No. 166), 60 atoms in the conventional cell
Cell: a = 5.558 Å, c = 27.269 Å
K ×6 at 0.0000 0.0000 0.7189
K ×6 at 0.0000 0.0000 0.8723
Li ×6 at 0.6667 0.3333 0.9302
Al ×3 at 0.6667 0.3333 0.8333
Al ×3 at 0.0000 0.0000 0.0000
F ×18 at 0.4875 0.9749 0.7046
F ×18 at 0.8161 0.1839 0.7940
Volume 121.6 Å³ per formula unit, formation energy -3399 kJ/mol

Tl3Co3O8
Space group P2_1 (No. 4), 28 atoms in the conventional cell
Cell: a = 5.422 Å, b = 5.424 Å, c = 11.052 Å, β = 90.30 °
Tl ×2 at 0.2606 0.7975 0.0018
Tl ×2 at 0.2681 0.7047 0.6825
Tl ×2 at 0.2621 0.6981 0.3185
Co ×2 at 0.7974 0.6880 0.4948
Co ×2 at 0.2450 0.2497 0.1664
Co ×2 at 0.2436 0.2510 0.8280
O ×2 at 0.0580 0.9683 0.7815
O ×2 at 0.9604 0.4470 0.7870
O ×2 at 0.1363 0.8279 0.4996
O ×2 at 0.1385 0.1889 0.9893
O ×2 at 0.3476 0.3031 0.6585
O ×2 at 0.3492 0.3030 0.3563
O ×2 at 0.4260 0.5485 0.8678
O ×2 at 0.5417 0.0675 0.8638
Volume 162.5 Å³ per formula unit, formation energy -1359 kJ/mol

Li2CoP4O12
Space group C2/c (No. 15), 76 atoms in the conventional cell
Cell: a = 9.115 Å, b = 14.164 Å, c = 7.522 Å, β = 103.02 °
Li ×8 at 0.3359 0.1509 0.2506
Co ×4 at 0.5000 0.3709 0.7500
P ×8 at 0.5989 0.1735 0.6214
P ×8 at 0.8626 0.9283 0.3261
O ×4 at 0.5000 0.6089 0.7500
O ×8 at 0.8599 0.9666 0.8340
O ×8 at 0.1475 0.8730 0.0098
O ×8 at 0.2677 0.8990 0.3434
O ×8 at 0.3488 0.7298 0.3131
O ×8 at 0.4770 0.1610 0.0726
O ×4 at 0.5000 0.8695 0.2500
Volume 236.5 Å³ per formula unit, formation energy -4418 kJ/mol